# Reactions of In2O3 with oxides of the alkali metals (calculated, ±11 kJ/mol)

- Li: reaction 3 Li2O + In2O3 -> 2 Li3InO3, energy per formula unit of product -1 kJ/mol
- Rb: reaction 3 Rb2O + In2O3 -> 2 Rb3InO3, energy per formula unit of product -128 kJ/mol
- Cs: reaction 3 Cs2O + In2O3 -> 2 Cs3InO3, energy per formula unit of product -118 kJ/mol

---

# Reactions of NiCl2 with chlorides of the alkali metals (±0.04 eV)

| element | reaction | reaction energy per formula unit formed (eV) |
| --- | --- | --- |
| K | KCl + NiCl2 → KNiCl3 | -0.06 |
| Rb | RbCl + NiCl2 → RbNiCl3 | -0.25 |
| Cs | CsCl + NiCl2 → CsNiCl3 | -0.41 |

---

# Reactions of Sb2O5 with oxides of the alkali metals (±0.3 eV)

element  reaction                        energy per formula unit of product (eV)  change in volume (%)
Na       3 Na2O + 5 Sb2O5 ⟶ 2 Na3Sb5O14  -4.98                                    23.9
K        3 K2O + 5 Sb2O5 ⟶ 2 K3Sb5O14    -7.13                                    7.5
Rb       3 Rb2O + 5 Sb2O5 ⟶ 2 Rb3Sb5O14  -7.79                                    3.6
Cs       3 Cs2O + 5 Sb2O5 ⟶ 2 Cs3Sb5O14  -7.64                                    -0.3

---

# Reactions of Sb2O3 with oxides of the alkali metals (±3 kcal/mol)

| element | reaction | energy per formula unit of product (kcal/mol) |
| --- | --- | --- |
| Li | 3 Li2O + Sb2O3 → 2 Li3SbO3 | -16 |
| Na | 3 Na2O + Sb2O3 → 2 Na3SbO3 | -52 |
| K | 3 K2O + Sb2O3 → 2 K3SbO3 | -68 |
| Rb | 3 Rb2O + Sb2O3 → 2 Rb3SbO3 | -73 |
| Cs | 3 Cs2O + Sb2O3 → 2 Cs3SbO3 | -71 |